# Relaxed crystal structures (computed, from a machine-learned potential, ±0.05 eV/atom)

Na3Sr3AlP4
Space group P6_3mc (No. 186), 22 atoms in the conventional cell
Cell: a = 9.336 Å, c = 7.335 Å
Na ×6 at 0.8663 0.1337 0.6675; neighbours 4 P at 2.87–3.24 Å, 4 Sr at 3.39–3.77 Å, 2 Na at 3.74 Å
Sr ×6 at 0.5243 0.4757 0.9991; neighbours 6 P at 3.09–3.46 Å, 2 Al at 3.21–3.60 Å, 4 Na at 3.39–3.77 Å, 4 Sr at 3.75–3.99 Å
Al ×2 at 0.6667 0.3333 0.3769; neighbours 4 P at 2.40–2.45 Å, 6 Sr at 3.21–3.60 Å
P ×2 at 0.3333 0.6667 0.2111; neighbours 1 Al at 2.45 Å, 6 Sr at 3.12–3.46 Å, 3 Na at 3.24 Å
P ×6 at 0.8085 0.1915 0.2805; neighbours 1 Al at 2.40 Å, 3 Na at 2.87–2.99 Å, 4 Sr at 3.09–3.21 Å
Volume 276.8 Å³ per formula unit, formation energy -0.981 eV/atom

---

CsMg14Cd
Space group Pm (No. 6), 16 atoms in the conventional cell
Cell: a = 6.513 Å, b = 10.807 Å, c = 6.523 Å, β = 118.71 °
Cs ×1 at 0.2276 0.0000 0.2756; neighbours 14 Mg at 3.15–4.35 Å, 3 Cd at 3.42–4.81 Å
Mg ×1 at 0.1504 0.5000 0.3490; neighbours 12 Mg at 3.06–3.36 Å
Mg ×1 at 0.6492 0.5000 0.8505; neighbours 12 Mg at 3.18–3.43 Å
Mg ×1 at 0.7355 0.0000 0.3303; neighbours 5 Mg at 2.90–3.29 Å, 1 Cd at 2.94 Å, 2 Cs at 3.15–3.39 Å
Mg ×1 at 0.6731 0.5000 0.3651; neighbours 11 Mg at 3.00–3.36 Å
Mg ×1 at 0.1709 0.0000 0.7672; neighbours 5 Mg at 2.90–3.29 Å, 1 Cd at 2.95 Å, 2 Cs at 3.16–3.40 Å
Mg ×1 at 0.1342 0.5000 0.8259; neighbours 11 Mg at 3.01–3.36 Å
Mg ×2 at 0.8218 0.2615 0.1741; neighbours 10 Mg at 3.14–3.36 Å, 1 Cd at 3.39 Å, 1 Cs at 3.71 Å
Mg ×2 at 0.3265 0.2606 0.6794; neighbours 10 Mg at 3.14–3.37 Å, 1 Cd at 3.39 Å, 1 Cs at 3.69 Å
Mg ×2 at 0.3328 0.2890 0.1679; neighbours 9 Mg at 3.00–3.37 Å, 1 Cs at 3.34 Å
Mg ×2 at 0.8234 0.2386 0.6772; neighbours 1 Cd at 3.20 Å, 11 Mg at 3.25–3.43 Å, 2 Cs at 4.34–4.35 Å
Cd ×1 at 0.6560 0.0000 0.8464; neighbours 8 Mg at 2.94–3.39 Å, 3 Cs at 3.42–4.81 Å
Volume 402.7 Å³ per formula unit, formation energy 0.152 eV/atom

---

Mg2Ni3MoS8
Space group R-3m (No. 166), 42 atoms in the conventional cell
Cell: a = 7.051 Å, c = 17.589 Å
Mg ×6 at 0.6667 0.3333 0.4668; neighbours 4 S at 2.41 Å
Ni ×9 at 0.6667 0.8333 0.3333; neighbours 6 S at 2.31–2.40 Å
Mo ×3 at 0.3333 0.6667 0.1667; neighbours 6 S at 2.41 Å
S ×18 at 0.3042 0.1521 0.4127; neighbours 2 Ni at 2.40 Å, 1 Mg at 2.41 Å, 1 Mo at 2.41 Å
S ×6 at 0.3333 0.6667 0.3958; neighbours 3 Ni at 2.31 Å, 1 Mg at 2.42 Å
Volume 252.4 Å³ per formula unit, formation energy -0.684 eV/atom

---

Na2FeCSO7
Space group P2_1/m (No. 11), 24 atoms in the conventional cell
Cell: a = 5.137 Å, b = 6.680 Å, c = 8.930 Å, β = 90.85 °
Na ×4 at 0.7279 0.9976 0.2914; neighbours 6 O at 2.23–2.84 Å
Fe ×2 at 0.2760 0.7500 0.1415; neighbours 6 O at 2.02–2.19 Å
C ×2 at 0.2172 0.7500 0.4196; neighbours 3 O at 1.25–1.31 Å
S ×2 at 0.2241 0.2500 0.0791; neighbours 4 O at 1.47–1.49 Å
O ×2 at 0.8322 0.2500 0.4437; neighbours 1 C at 1.25 Å, 2 Na at 2.23 Å
O ×2 at 0.4493 0.7500 0.3666; neighbours 1 C at 1.29 Å, 1 Fe at 2.19 Å, 2 Na at 2.29 Å
O ×2 at 0.0313 0.7500 0.3169; neighbours 1 C at 1.31 Å, 1 Fe at 2.02 Å, 2 Na at 2.28 Å
O ×2 at 0.6692 0.7500 0.0743; neighbours 1 S at 1.48 Å, 1 Fe at 2.12 Å, 2 Na at 2.56 Å
O ×2 at 0.9354 0.2500 0.0671; neighbours 1 S at 1.49 Å, 1 Fe at 2.14 Å, 2 Na at 2.84 Å
O ×4 at 0.3149 0.0715 0.1598; neighbours 1 S at 1.47 Å, 1 Fe at 2.16 Å, 1 Na at 2.46 Å
Volume 153.2 Å³ per formula unit, formation energy -1.817 eV/atom

---

### LiCoPO4
Space group Pca2_1 (No. 29), 56 atoms in the conventional cell
Cell: a = 9.926 Å, b = 4.985 Å, c = 13.364 Å
Li ×4 at 0.0336 0.9193 0.5040; neighbours 4 O at 1.95–1.98 Å
Li ×4 at 0.2169 0.5535 0.7484; neighbours 4 O at 1.93–1.97 Å
Co ×4 at 0.0348 0.0684 0.7539; neighbours 4 O at 1.96–1.99 Å
Co ×4 at 0.2130 0.5510 0.9997; neighbours 4 O at 1.97 Å
P ×4 at 0.0363 0.4260 0.3760; neighbours 4 O at 1.53 Å
P ×4 at 0.2164 0.0500 0.1279; neighbours 4 O at 1.54 Å
O ×4 at 0.9921 0.8770 0.8787; neighbours 1 P at 1.54 Å, 1 Co at 1.97 Å, 1 Li at 1.97 Å
O ×4 at 0.9751 0.5532 0.4708; neighbours 1 P at 1.54 Å, 1 Li at 1.97 Å, 1 Co at 1.98 Å
O ×4 at 0.0304 0.4567 0.7818; neighbours 1 P at 1.54 Å, 1 Li at 1.96 Å, 1 Co at 1.97 Å
O ×4 at 0.0640 0.9966 0.1294; neighbours 1 P at 1.54 Å, 1 Co at 1.96 Å, 1 Li at 1.98 Å
O ×4 at 0.1878 0.4852 0.3741; neighbours 1 P at 1.53 Å, 1 Li at 1.96 Å, 1 Co at 1.97 Å
O ×4 at 0.2257 0.9156 0.5336; neighbours 1 P at 1.54 Å, 1 Li at 1.95 Å, 1 Co at 1.97 Å
O ×4 at 0.2813 0.9350 0.2229; neighbours 1 P at 1.54 Å, 1 Li at 1.93 Å, 1 Co at 1.99 Å
O ×4 at 0.2477 0.3517 0.1244; neighbours 1 P at 1.54 Å, 1 Co at 1.97 Å, 1 Li at 1.97 Å
Volume 82.7 Å³ per formula unit, formation energy -2.307 eV/atom

### Cu2Sm2O5
Space group Pna2_1 (No. 33), 36 atoms in the conventional cell
Cell: a = 10.904 Å, b = 3.604 Å, c = 12.573 Å
Sm ×4 at 0.0424 0.7241 0.3302; neighbours 6 O at 2.27–2.36 Å
Sm ×4 at 0.2079 0.7241 0.0021; neighbours 6 O at 2.26–2.36 Å
Cu ×4 at 0.0115 0.8362 0.6153; neighbours 4 O at 1.93–2.00 Å
Cu ×4 at 0.2380 0.6608 0.7166; neighbours 4 O at 1.93–2.00 Å
O ×4 at 0.0736 0.7739 0.7637; neighbours 2 Cu at 1.93–2.00 Å, 2 Sm at 2.35 Å
O ×4 at 0.0746 0.2301 0.9787; neighbours 1 Cu at 1.97 Å, 3 Sm at 2.27–2.35 Å
O ×4 at 0.1249 0.8538 0.1661; neighbours 2 Cu at 1.97 Å, 2 Sm at 2.30 Å
O ×4 at 0.1757 0.2280 0.3530; neighbours 1 Cu at 1.97 Å, 3 Sm at 2.26–2.34 Å
O ×4 at 0.1757 0.7215 0.5679; neighbours 2 Cu at 1.93–2.00 Å, 2 Sm at 2.35 Å
Volume 123.5 Å³ per formula unit, formation energy -2.447 eV/atom

### Gd2Mo3O12
Space group C2/c (No. 15), 68 atoms in the conventional cell
Cell: a = 7.569 Å, b = 11.380 Å, c = 11.349 Å, β = 109.45 °
Gd ×8 at 0.1742 0.3727 0.5919; neighbours 8 O at 2.34–2.43 Å
Mo ×4 at 0.0000 0.6200 0.7500; neighbours 4 O at 1.74–1.80 Å
Mo ×8 at 0.3425 0.3584 0.9461; neighbours 5 O at 1.73–2.21 Å
O ×8 at 0.1980 0.7080 0.7790; neighbours 1 Mo at 1.74 Å, 1 Gd at 2.38 Å
O ×8 at 0.9865 0.5409 0.6096; neighbours 1 Mo at 1.80 Å, 2 Gd at 2.41–2.43 Å
O ×8 at 0.2837 0.4325 0.8016; neighbours 1 Mo at 1.76 Å, 1 Gd at 2.35 Å
O ×8 at 0.0731 0.7971 0.9592; neighbours 1 Mo at 1.84 Å, 2 Gd at 2.34–2.41 Å
O ×8 at 0.8877 0.2871 0.5823; neighbours 2 Mo at 1.85–2.21 Å, 1 Gd at 2.35 Å
O ×8 at 0.6407 0.5352 0.9420; neighbours 1 Mo at 1.73 Å, 1 Gd at 2.43 Å
Volume 230.5 Å³ per formula unit, formation energy -2.634 eV/atom

### La7Mn8O24
Space group P-1 (No. 2), 78 atoms in the conventional cell
Cell: a = 7.773 Å, b = 9.390 Å, c = 14.305 Å, α = 77.31 °, β = 74.41 °, γ = 65.72 °
La ×2 at 0.9986 0.3833 0.1273; neighbours 12 O at 2.52–2.97 Å
La ×2 at 0.5086 0.1180 0.3724; neighbours 12 O at 2.49–3.04 Å
La ×2 at 0.5063 0.3748 0.1247; neighbours 12 O at 2.47–2.97 Å
La ×2 at 0.2512 0.7529 0.2503; neighbours 12 O at 2.46–2.93 Å
La ×2 at 0.9933 0.8736 0.6250; neighbours 12 O at 2.52–3.02 Å
La ×2 at 0.7515 0.5071 0.4953; neighbours 12 O at 2.48–2.99 Å
La ×2 at 0.7539 0.9937 0.0048; neighbours 12 O at 2.49–3.02 Å
Mn ×2 at 0.1225 0.6891 0.0643; neighbours 6 O at 1.90–1.96 Å
Mn ×2 at 0.8775 0.0597 0.1877; neighbours 6 O at 1.91–1.95 Å
Mn ×2 at 0.6259 0.4402 0.3122; neighbours 6 O at 1.92–1.96 Å
Mn ×2 at 0.3783 0.0605 0.1876; neighbours 6 O at 1.91–1.95 Å
Mn ×2 at 0.3778 0.8120 0.4364; neighbours 6 O at 1.91–1.96 Å
Mn ×2 at 0.1245 0.1885 0.5645; neighbours 6 O at 1.91–1.96 Å
Mn ×2 at 0.1249 0.4411 0.3124; neighbours 6 O at 1.90–1.95 Å
Mn ×2 at 0.3743 0.3115 0.9362; neighbours 6 O at 1.92–1.96 Å
O ×2 at 0.7547 0.2681 0.2319; neighbours 2 Mn at 1.95 Å, 4 La at 2.53–2.94 Å
O ×2 at 0.6220 0.0786 0.1810; neighbours 2 Mn at 1.95 Å, 3 La at 2.56–2.70 Å
O ×2 at 0.8800 0.6836 0.0577; neighbours 2 Mn at 1.93 Å, 3 La at 2.63–2.68 Å
O ×2 at 0.4866 0.8970 0.1030; neighbours 2 Mn at 1.93 Å, 3 La at 2.49–2.89 Å
O ×2 at 0.3729 0.9224 0.3074; neighbours 2 Mn at 1.91 Å, 3 La at 2.51–2.87 Å
O ×2 at 0.5854 0.5783 0.1927; neighbours 2 Mn at 1.92 Å, 3 La at 2.46–2.97 Å
O ×2 at 0.2604 0.0175 0.4829; neighbours 2 Mn at 1.95 Å, 4 La at 2.51–3.02 Å
O ×2 at 0.1625 0.5339 0.1779; neighbours 2 Mn at 1.93 Å, 3 La at 2.47–2.88 Å
O ×2 at 0.1182 0.8253 0.4400; neighbours 2 Mn at 1.96 Å, 4 La at 2.62–2.87 Å
O ×2 at 0.3475 0.2168 0.0721; neighbours 2 Mn at 1.95 Å, 4 La at 2.52–3.02 Å
O ×2 at 0.3823 0.4202 0.3180; neighbours 2 Mn at 1.95 Å, 4 La at 2.60–2.88 Å
O ×2 at 0.2517 0.2339 0.2669; neighbours 2 Mn at 1.95 Å, 4 La at 2.52–2.93 Å
O ×2 at 0.0300 0.6341 0.3660; neighbours 2 Mn at 1.90 Å, 3 La at 2.49–2.92 Å
O ×2 at 0.8807 0.4301 0.3124; neighbours 2 Mn at 1.94 Å, 3 La at 2.63–2.68 Å
O ×2 at 0.9006 0.6627 0.5544; neighbours 2 Mn at 1.94 Å, 4 La at 2.51–3.04 Å
O ×2 at 0.1228 0.0675 0.1898; neighbours 2 Mn at 1.95 Å, 4 La at 2.66–2.80 Å
O ×2 at 0.0250 0.8662 0.1341; neighbours 2 Mn at 1.90 Å, 3 La at 2.50–2.89 Å
O ×2 at 0.6520 0.2841 0.4278; neighbours 2 Mn at 1.95 Å, 4 La at 2.53–2.99 Å
O ×2 at 0.8608 0.9689 0.3225; neighbours 2 Mn at 1.92 Å, 3 La at 2.49–2.93 Å
O ×2 at 0.5174 0.3958 0.6035; neighbours 2 Mn at 1.93 Å, 3 La at 2.48–2.87 Å
O ×2 at 0.3769 0.1949 0.5514; neighbours 2 Mn at 1.94 Å, 3 La at 2.55–2.75 Å
O ×2 at 0.2451 0.5175 0.9828; neighbours 2 Mn at 1.95 Å, 4 La at 2.54–2.97 Å
O ×2 at 0.8973 0.1627 0.0542; neighbours 2 Mn at 1.94 Å, 4 La at 2.50–2.96 Å
O ×2 at 0.3799 0.6881 0.0529; neighbours 2 Mn at 1.96 Å, 4 La at 2.57–2.84 Å
Volume 454.8 Å³ per formula unit, formation energy -2.863 eV/atom

### Li2VOF5
Space group Imm2 (No. 44), 18 atoms in the conventional cell
Cell: a = 5.946 Å, b = 6.285 Å, c = 6.286 Å
Li ×4 at 0.2628 0.5000 0.5287; neighbours 3 F at 1.80–1.91 Å, 1 O at 2.33 Å
V ×2 at 0.0000 0.5000 0.0013; neighbours 1 O at 1.59 Å, 5 F at 1.76–2.08 Å
O ×2 at 0.0000 0.5000 0.2548; neighbours 1 V at 1.59 Å, 2 Li at 2.33 Å
F ×4 at 0.5000 0.6998 0.4803; neighbours 1 V at 1.89 Å, 2 Li at 1.91 Å
F ×4 at 0.2089 0.0000 0.4484; neighbours 1 V at 1.76 Å
F ×2 at 0.5000 0.0000 0.1697; neighbours 2 Li at 1.80 Å, 1 V at 2.08 Å
Volume 117.5 Å³ per formula unit, formation energy -2.858 eV/atom

### Li2FeTiO4
Space group P1 (No. 1), 32 atoms in the conventional cell
Cell: a = 5.214 Å, b = 5.729 Å, c = 9.618 Å, α = 88.67 °, β = 83.24 °, γ = 88.83 °
Li ×1 at 0.7458 0.2425 0.2493; neighbours 6 O at 2.01–2.15 Å
Li ×1 at 0.9972 0.7466 0.4986; neighbours 6 O at 1.99–2.16 Å
Li ×1 at 0.2441 0.2512 0.7505; neighbours 6 O at 1.99–2.18 Å
Li ×1 at 0.4941 0.7509 0.9991; neighbours 6 O at 2.02–2.16 Å
Li ×1 at 0.2916 0.5070 0.2428; neighbours 5 O at 2.00–2.15 Å
Li ×1 at 0.5558 0.0036 0.4851; neighbours 5 O at 2.01–2.11 Å
Li ×1 at 0.7956 0.5031 0.7397; neighbours 5 O at 2.00–2.12 Å
Li ×1 at 0.0049 0.0016 0.9984; neighbours 6 O at 2.00–2.48 Å
Ti ×1 at 0.4963 0.5112 0.5156; neighbours 6 O at 1.90–2.23 Å, 1 Fe at 2.77 Å
Ti ×1 at 0.7493 0.0104 0.7630; neighbours 6 O at 1.88–2.20 Å
Ti ×1 at 0.0020 0.5091 0.0117; neighbours 6 O at 1.89–2.22 Å, 1 Fe at 2.78 Å
Ti ×1 at 0.2518 0.0101 0.2631; neighbours 6 O at 1.89–2.23 Å, 1 Fe at 2.77 Å
Fe ×1 at 0.2597 0.7552 0.7431; neighbours 6 O at 1.98–2.29 Å, 1 Ti at 2.77 Å
Fe ×1 at 0.4818 0.2513 0.0033; neighbours 6 O at 1.98–2.23 Å
Fe ×1 at 0.0094 0.2454 0.4926; neighbours 6 O at 2.02–2.26 Å, 1 Ti at 2.77 Å
Fe ×1 at 0.7580 0.7364 0.2444; neighbours 6 O at 2.00–2.26 Å, 1 Ti at 2.78 Å
O ×1 at 0.9073 0.9916 0.3616; neighbours 1 Ti at 1.93 Å, 3 Li at 1.99–2.06 Å, 2 Fe at 2.06–2.08 Å
O ×1 at 0.1543 0.4984 0.6115; neighbours 1 Ti at 1.91 Å, 3 Li at 1.99–2.12 Å, 2 Fe at 2.07 Å
O ×1 at 0.4067 0.0089 0.8648; neighbours 1 Ti at 1.93 Å, 3 Li at 1.99–2.33 Å, 2 Fe at 2.02–2.10 Å
O ×1 at 0.6479 0.4887 0.1082; neighbours 1 Ti at 1.97 Å, 2 Fe at 1.98–2.09 Å, 3 Li at 2.02–2.14 Å
O ×1 at 0.8236 0.4936 0.3888; neighbours 1 Ti at 1.98 Å, 2 Fe at 2.00–2.02 Å, 2 Li at 2.07–2.09 Å
O ×1 at 0.0729 0.0004 0.6395; neighbours 1 Ti at 1.95 Å, 2 Fe at 2.01 Å, 2 Li at 2.08 Å
O ×1 at 0.3130 0.5071 0.8845; neighbours 1 Ti at 1.91 Å, 2 Fe at 1.98–2.08 Å, 2 Li at 2.04–2.10 Å
O ×1 at 0.5779 0.9859 0.1418; neighbours 1 Ti at 1.95 Å, 2 Fe at 2.00–2.09 Å, 3 Li at 2.03–2.48 Å
O ×1 at 0.3742 0.2449 0.3721; neighbours 2 Ti at 1.89–2.23 Å, 3 Li at 2.00–2.15 Å, 1 Fe at 2.11 Å
O ×1 at 0.6238 0.7480 0.6236; neighbours 2 Ti at 1.90–2.20 Å, 3 Li at 2.01–2.16 Å, 1 Fe at 2.10 Å
O ×1 at 0.8658 0.2441 0.8735; neighbours 2 Ti at 1.88–2.22 Å, 3 Li at 2.00–2.18 Å, 1 Fe at 2.23 Å
O ×1 at 0.1206 0.7428 0.1233; neighbours 2 Ti at 1.89–2.23 Å, 3 Li at 2.01–2.16 Å, 1 Fe at 2.10 Å
O ×1 at 0.3719 0.7508 0.3774; neighbours 2 Ti at 1.96–2.04 Å, 3 Li at 2.01–2.15 Å, 1 Fe at 2.26 Å
O ×1 at 0.6216 0.2540 0.6250; neighbours 2 Ti at 1.94–2.06 Å, 3 Li at 2.05–2.18 Å, 1 Fe at 2.26 Å
O ×1 at 0.8656 0.7551 0.8764; neighbours 2 Ti at 1.93–2.07 Å, 3 Li at 2.04–2.15 Å, 1 Fe at 2.29 Å
O ×1 at 0.1158 0.2500 0.1277; neighbours 2 Ti at 1.96–2.04 Å, 3 Li at 2.05–2.15 Å, 1 Fe at 2.13 Å
Volume 71.3 Å³ per formula unit, formation energy -2.483 eV/atom

### ZnSn2O5
Space group P-1 (No. 2), 16 atoms in the conventional cell
Cell: a = 3.262 Å, b = 5.442 Å, c = 12.177 Å, α = 79.14 °, β = 87.33 °, γ = 82.31 °
Zn ×2 at 0.3509 0.2235 0.7179; neighbours 5 O at 1.98–2.14 Å
Sn ×2 at 0.7525 0.5929 0.8785; neighbours 5 O at 1.92–2.26 Å
Sn ×2 at 0.2309 0.2077 0.4075; neighbours 6 O at 2.02–2.22 Å
O ×2 at 0.3162 0.1302 0.2514; neighbours 2 Sn at 1.97–2.02 Å, 1 Zn at 2.06 Å
O ×2 at 0.2197 0.6773 0.9555; neighbours 3 Sn at 1.97–2.26 Å
O ×2 at 0.2164 0.0721 0.5756; neighbours 3 Sn at 2.04–2.22 Å, 1 Zn at 2.14 Å
O ×2 at 0.3146 0.5650 0.6087; neighbours 2 Sn at 2.02 Å, 1 Zn at 2.06 Å
O ×2 at 0.1687 0.6857 0.2001; neighbours 1 Sn at 1.92 Å, 2 Zn at 1.98–2.06 Å
Volume 105.2 Å³ per formula unit, formation energy -1.754 eV/atom

### DyPtGa
Space group Pnma (No. 62), 12 atoms in the conventional cell
Cell: a = 6.851 Å, b = 4.378 Å, c = 7.589 Å
Dy ×4 at 0.9862 0.7500 0.6980; neighbours 6 Pt at 2.89–3.44 Å, 6 Ga at 3.06–3.21 Å, 6 Dy at 3.52–4.38 Å
Ga ×4 at 0.3282 0.7500 0.4243; neighbours 4 Pt at 2.58–2.70 Å, 6 Dy at 3.06–3.21 Å
Pt ×4 at 0.2214 0.7500 0.0982; neighbours 4 Ga at 2.58–2.70 Å, 6 Dy at 2.89–3.44 Å
Volume 56.9 Å³ per formula unit, formation energy -1.170 eV/atom